# Relaxed crystal structures (computed, ±0.07 eV per atom)

K3Na4BSi3F22
Space group Imm2 (No. 44), 66 atoms in the conventional cell
Cell: a = 5.493 Å, b = 16.962 Å, c = 9.057 Å
K ×4 at 0.0000 0.3740 0.7820; neighbours 12 F at 2.73–3.31 Å
K ×2 at 0.5000 0.5000 0.4449; neighbours 12 F at 2.77–2.88 Å
Na ×4 at 0.0000 0.3299 0.3511; neighbours 10 F at 2.23–2.91 Å
Na ×4 at 0.0000 0.1419 0.6039; neighbours 6 F at 2.21–2.30 Å
Si ×4 at 0.5000 0.2861 0.5177; neighbours 6 F at 1.67–1.70 Å
Si ×2 at 0.0000 0.5000 0.2074; neighbours 6 F at 1.65–1.69 Å
B ×2 at 0.5000 0.5000 0.8131; neighbours 4 F at 1.39 Å
F ×8 at 0.2825 0.2168 0.4984; neighbours 1 Si at 1.69 Å, 2 Na at 2.22–2.81 Å, 1 K at 2.76 Å
F ×8 at 0.2159 0.4290 0.2133; neighbours 1 Si at 1.69 Å, 2 Na at 2.21–2.41 Å, 1 K at 2.88 Å
F ×8 at 0.7824 0.1443 0.0304; neighbours 1 Si at 1.68 Å, 1 Na at 2.29 Å, 2 K at 2.77–2.83 Å
F ×4 at 0.5000 0.2742 0.7004; neighbours 1 Si at 1.67 Å, 1 Na at 2.23 Å, 2 K at 3.31 Å
F ×2 at 0.5000 0.0000 0.8940; neighbours 1 Si at 1.69 Å, 2 K at 2.79 Å, 2 Na at 2.91 Å
F ×4 at 0.5000 0.4322 0.8991; neighbours 1 B at 1.39 Å, 1 Na at 2.24 Å, 2 K at 3.11 Å
F ×4 at 0.2924 0.5000 0.7235; neighbours 1 B at 1.40 Å, 3 K at 2.73–2.77 Å
F ×2 at 0.0000 0.5000 0.0247; neighbours 1 Si at 1.65 Å, 2 K at 3.07 Å
F ×4 at 0.0000 0.2032 0.8310; neighbours 1 Si at 1.70 Å, 3 Na at 2.30–2.81 Å, 1 K at 2.93 Å
Volume 421.9 Å³ per formula unit, formation energy -111.66 eV per formula unit

Pa3Si
Space group Pm-3m (No. 221), 4 atoms in the conventional cell
Cell: a = 4.454 Å
Pa ×3 at 0.5000 0.0000 0.0000; neighbours 14 Pa at 3.15–4.45 Å, 4 Si at 3.15 Å
Si ×1 at 0.5000 0.5000 0.5000; neighbours 12 Pa at 3.15 Å
Volume 88.4 Å³ per formula unit, formation energy -1.36 eV per formula unit

# Relaxed crystal structures (±0.07 eV/atom)

### GaSb4Cl4
Space group Pna2_1 (No. 33), 72 atoms in the conventional cell
Cell: a = 17.203 Å, b = 9.913 Å, c = 12.623 Å
Ga ×4 at 0.3194 0.0313 0.3791
Ga ×4 at 0.0020 0.0128 0.0644
Sb ×4 at 0.1779 0.3784 0.1697
Sb ×4 at 0.0476 0.5523 0.2332
Sb ×4 at 0.2978 0.4714 0.3135
Sb ×4 at 0.0630 0.5416 0.4660
Sb ×4 at 0.1969 0.6851 0.2243
Sb ×4 at 0.1993 0.3666 0.4862
Sb ×4 at 0.0842 0.2834 0.3374
Sb ×4 at 0.2105 0.6706 0.4469
Cl ×4 at 0.9964 0.0441 0.8945
Cl ×4 at 0.3775 0.8363 0.3724
Cl ×4 at 0.3017 0.1019 0.2186
Cl ×4 at 0.9437 0.8262 0.1118
Cl ×4 at 0.1222 0.0061 0.1188
Cl ×4 at 0.9442 0.1818 0.1432
Cl ×4 at 0.2068 0.0105 0.4572
Cl ×4 at 0.3885 0.1791 0.4658
Volume 269.1 Å³ per formula unit, formation energy -0.711 eV/atom

### Na2Al4Hf4Si3S9O48
Space group P1 (No. 1), 210 atoms in the conventional cell
Cell: a = 8.474 Å, b = 14.599 Å, c = 22.350 Å, α = 89.29 °, β = 89.95 °, γ = 89.93 °
Na: neighbours 6 to 8 O at 2.23–3.05 Å
Hf: neighbours 6 O at 1.87–2.24 Å
Al: neighbours 5 to 6 O at 1.71–2.19 Å
Si: neighbours 4 O at 1.58–1.65 Å
S: neighbours 4 O at 1.43–1.50 Å
O: neighbours 0 to 1 Si at 1.58–1.65 Å, 0 to 1 Al at 1.71–2.19 Å, 0 to 1 Na at 2.23–3.05 Å, 0 to 1 Hf at 1.87–2.24 Å, 0 to 1 S at 1.43–1.50 Å
Volume 921.6 Å³ per formula unit, formation energy -2.437 eV/atom

### ThPt2Ge2
Space group P4/nmm (No. 129), 10 atoms in the conventional cell, origin choice 2
Cell: a = 4.332 Å, c = 9.882 Å
Th ×2 at 0.2500 0.2500 0.2481
Ge ×2 at 0.2500 0.7500 0.5000
Ge ×2 at 0.2500 0.2500 0.8680
Pt ×2 at 0.2500 0.7500 0.0000
Pt ×2 at 0.2500 0.2500 0.6213
Volume 92.7 Å³ per formula unit, formation energy -0.976 eV/atom
Same arrangement of atoms: NdRh2P2, CeRh2P2, URh2Ge2, PrIr2Ge2

### Sr2Si3
Space group Imm2 (No. 44), 10 atoms in the conventional cell
Cell: a = 3.869 Å, b = 4.649 Å, c = 14.948 Å
Sr ×2 at 0.5000 0.5000 0.2530
Sr ×2 at 0.5000 0.0000 0.4971
Si ×2 at 0.0000 0.5000 0.4216
Si ×2 at 0.0000 0.0000 0.1673
Si ×2 at 0.5000 0.0000 0.0761
Volume 134.4 Å³ per formula unit, formation energy -0.331 eV/atom

### Cs2MgH8P4O16
Space group P-1 (No. 2), 31 atoms in the conventional cell
Cell: a = 7.032 Å, b = 7.391 Å, c = 7.930 Å, α = 83.84 °, β = 68.34 °, γ = 87.25 °
Cs ×2 at 0.0899 0.7047 0.2819
Mg ×1 at 0.5000 0.5000 0.5000
P ×2 at 0.3749 0.2559 0.2353
P ×2 at 0.7761 0.1959 0.2492
H ×2 at 0.1010 0.2503 0.0897
H ×2 at 0.6119 0.6955 0.1577
H ×2 at 0.6257 0.8238 0.2987
H ×2 at 0.2782 0.0288 0.4442
O ×2 at 0.9767 0.2013 0.0770
O ×2 at 0.3064 0.3228 0.0823
O ×2 at 0.6167 0.2222 0.1449
O ×2 at 0.5728 0.7081 0.2870
O ×2 at 0.2780 0.0649 0.3181
O ×2 at 0.7408 0.0105 0.3524
O ×2 at 0.7596 0.3523 0.3587
O ×2 at 0.3345 0.3774 0.3841
Volume 380.9 Å³ per formula unit, formation energy -2.097 eV/atom

### Ce3Pm
Space group Pm-3m (No. 221), 4 atoms in the conventional cell
Cell: a = 5.055 Å
Ce ×3 at 0.5000 0.0000 0.0000
Pm ×1 at 0.5000 0.5000 0.5000
Volume 129.2 Å³ per formula unit, formation energy 0.034 eV/atom
Same arrangement of atoms: Dy3Ga, Pa3Sb, Pu3Al, Pr3Tl